## Crystal structure (computed, ±0.05 eV/atom)

### PmTm3
Space group P6_3/mmc (No. 194), 8 atoms in the conventional cell
Cell: a = 7.083 Å, c = 5.626 Å
Pm ×2 at 0.3333 0.6667 0.7500; neighbours 12 Tm at 3.49–3.54 Å, 6 Pm at 4.96 Å
Tm ×6 at 0.1656 0.3312 0.2500; neighbours 8 Tm at 3.47–3.56 Å, 4 Pm at 3.49–3.54 Å
Volume 122.2 Å³ per formula unit, formation energy 0.003 eV/atom
Same arrangement of atoms: LaNd3, CeLu3, ZrMn3, PrHo3

---

PmTmZn2
Space group Fm-3m (No. 225), 16 atoms in the conventional cell
Cell: a = 7.120 Å
Pm ×4 at 0.5000 0.0000 0.5000
Tm ×4 at 0.0000 0.0000 0.5000
Zn ×8 at 0.7500 0.7500 0.7500
Volume 90.2 Å³ per formula unit, formation energy -0.355 eV/atom
Same arrangement of atoms: PmSmIn2, TbAu2In, ErTmHg2, SrCaAg2